Mixtures of solids and their lowest-energy products at 0 K (computed, machine-learned potential)

PdBr2 + HfBr4: no products of lower energy found

CsI + Eu: no products of lower energy found

BeSe + OsSe2: no products of lower energy found

PdS2 + ZrS2 ⟶ PdS + ZrS3
Formation energies (eV): PdS2 -0.977; ZrS2 -5.228; PdS -0.881; ZrS3 -5.691.
ΔE = 1×(-0.881) + 1×(-5.691) − 1×(-0.977) − 1×(-5.228) ≈ -0.37 ± 0.14 eV

2 CdO + Ce ⟶ 2 Cd + CeO2
Formation energies (eV): CdO -2.662; Ce 0.000; Cd 0.000; CeO2 -11.436.
ΔE = 2×(0.000) + 1×(-11.436) − 2×(-2.662) − 1×(0.000) ≈ -6.11 ± 0.1 eV

15 PdSe + 15 Be ⟶ 4 BePd2 + 11 BeSe + Pd7Se4
Formation energies (eV): PdSe -0.7756; Be 0.0000; BePd2 -1.5907; BeSe -2.1063; Pd7Se4 -3.3681.
ΔE = 4×(-1.5907) + 11×(-2.1063) + 1×(-3.3681) − 15×(-0.7756) − 15×(0.0000) ≈ -21.27 ± 1.5 eV

ZrTe2 + Pu ⟶ PuTe + ZrTe
Formation energies (eV): ZrTe2 -3.08; Pu 0.00; PuTe -2.89; ZrTe -2.20.
ΔE = 1×(-2.89) + 1×(-2.20) − 1×(-3.08) − 1×(0.00) = -2.01 ± 0.15 eV

CdF2 + CrF3: no products of lower energy found

---

Reactions of solids, 0 K

PdBr2 + 2 PbBr2 → PdPb2Br6   0 ± 6 kJ/mol
5 PbO + MoO3 → Pb5MoO8   -68 ± 20 kJ/mol
ZrSe2 + Na2Se → Na2ZrSe3   -72 ± 17 kJ/mol
3 MnSe + Rb2Se → Rb2Mn3Se4   -120 ± 30 kJ/mol
Ge3N4 + 7 Mg3N2 → 3 Mg7GeN6   146 ± 130 kJ/mol
4 MoO3 + Ho2O3 → Ho2Mo4O15   -178 ± 30 kJ/mol
YI3 + 3 SrI2 → Sr3YI9   48 ± 9 kJ/mol
XeF6 + 2 BiF3 → Bi2XeF12   -22 ± 10 kJ/mol